Crystal structure (computed, ±0.03 eV per atom)

### AuCl3
Space group P2_1/c (No. 14), 16 atoms in the conventional cell
Cell: a = 6.467 Å, b = 10.913 Å, c = 6.292 Å, β = 112.69 °
Au ×4; neighbours 4 Cl at 2.24–2.34 Å
Cl ×4; neighbours 1 Au at 2.25 Å
Cl ×4; neighbours 2 Au at 2.33 Å
Cl ×4; neighbours 1 Au at 2.24 Å
Volume 102.4 Å³ per formula unit, formation energy -1.25 eV per formula unit